# Relaxed crystal structures (computed, ±0.03 eV/atom)

### Li11Fe5Ti8O32
Space group P1 (No. 1), 56 atoms in the conventional cell
Cell: a = 8.213 Å, b = 8.225 Å, c = 8.233 Å, α = 89.85 °, β = 90.00 °, γ = 89.63 °
Li ×1 at 0.0044 0.4963 0.5059; neighbours 4 O at 1.88–2.01 Å
Li ×1 at 0.1156 0.8725 0.3740; neighbours 6 O at 2.04–2.18 Å
Li ×1 at 0.2442 0.7489 0.7505; neighbours 4 O at 1.95–1.99 Å
Li ×1 at 0.2503 0.2533 0.2494; neighbours 4 O at 1.94–2.01 Å
Li ×1 at 0.3743 0.1246 0.8752; neighbours 6 O at 2.06–2.16 Å
Li ×1 at 0.5012 0.5011 0.0020; neighbours 4 O at 1.95–1.99 Å
Li ×1 at 0.5031 0.0009 0.5000; neighbours 4 O at 1.92–1.96 Å
Li ×1 at 0.6332 0.6194 0.6239; neighbours 6 O at 2.04–2.12 Å
Li ×1 at 0.7519 0.2501 0.7434; neighbours 4 O at 1.92–1.99 Å
Li ×1 at 0.8752 0.3791 0.1306; neighbours 6 O at 2.03–2.17 Å
Li ×1 at 0.0001 0.0001 0.0013; neighbours 4 O at 1.91–1.99 Å
Ti ×1 at 0.1294 0.6203 0.1322; neighbours 6 O at 1.86–2.04 Å, 2 Ti at 2.90 Å
Ti ×1 at 0.1271 0.3687 0.8795; neighbours 6 O at 1.86–2.03 Å
Ti ×1 at 0.1312 0.1187 0.6261; neighbours 6 O at 1.84–2.08 Å
Ti ×1 at 0.3597 0.8857 0.1275; neighbours 6 O at 1.81–2.14 Å, 1 Ti at 2.90 Å
Ti ×1 at 0.3706 0.6338 0.3883; neighbours 6 O at 1.83–2.09 Å, 1 Ti at 2.90 Å
Ti ×1 at 0.3823 0.3722 0.6299; neighbours 6 O at 1.87–2.03 Å
Ti ×1 at 0.6165 0.8755 0.8615; neighbours 6 O at 1.82–2.11 Å
Ti ×1 at 0.6237 0.1397 0.1157; neighbours 6 O at 1.84–2.10 Å
Fe ×1 at 0.6279 0.3717 0.3779; neighbours 6 O at 1.83–1.93 Å
Fe ×1 at 0.7481 0.7495 0.2506; neighbours 4 O at 1.87–1.90 Å
Fe ×1 at 0.8738 0.6238 0.8698; neighbours 6 O at 1.78–1.99 Å
Fe ×1 at 0.8766 0.8727 0.6257; neighbours 6 O at 1.82–1.93 Å
Fe ×1 at 0.8757 0.1277 0.3730; neighbours 6 O at 1.78–1.98 Å
O ×1 at 0.0916 0.1283 0.3856; neighbours 1 Fe at 1.78 Å, 2 Li at 2.01–2.11 Å, 1 Ti at 2.01 Å
O ×1 at 0.1039 0.6151 0.8856; neighbours 1 Fe at 1.90 Å, 1 Li at 1.95 Å, 2 Ti at 2.03 Å
O ×1 at 0.0977 0.8880 0.6204; neighbours 1 Fe at 1.82 Å, 1 Ti at 1.92 Å, 2 Li at 1.97–2.04 Å
O ×1 at 0.1216 0.3904 0.1058; neighbours 2 Ti at 1.87–1.91 Å, 2 Li at 1.94–2.04 Å
O ×1 at 0.1124 0.1438 0.8568; neighbours 2 Ti at 1.86–1.92 Å, 2 Li at 1.92–2.16 Å
O ×1 at 0.1382 0.6219 0.3583; neighbours 2 Ti at 1.86–1.93 Å, 2 Li at 1.94–2.07 Å
O ×1 at 0.1382 0.3606 0.6341; neighbours 1 Li at 1.88 Å, 3 Ti at 1.99–2.02 Å
O ×1 at 0.1405 0.8618 0.1257; neighbours 2 Ti at 1.81–1.99 Å, 2 Li at 1.91–2.06 Å
O ×1 at 0.3540 0.1343 0.6211; neighbours 2 Ti at 1.84–1.97 Å, 2 Li at 1.92–2.10 Å
O ×1 at 0.3604 0.6381 0.1352; neighbours 3 Ti at 1.90–2.09 Å, 1 Li at 1.95 Å
O ×1 at 0.3604 0.3745 0.8562; neighbours 2 Ti at 1.87–1.93 Å, 2 Li at 1.97–2.06 Å
O ×1 at 0.3798 0.8575 0.3602; neighbours 2 Ti at 1.86–1.94 Å, 2 Li at 1.94–2.18 Å
O ×1 at 0.3763 0.6090 0.6094; neighbours 2 Ti at 1.83–1.95 Å, 2 Li at 1.96–2.12 Å
O ×1 at 0.3933 0.1099 0.1255; neighbours 2 Ti at 1.87–1.91 Å, 2 Li at 1.95–2.07 Å
O ×1 at 0.3950 0.3883 0.3847; neighbours 1 Fe at 1.92 Å, 1 Li at 1.98 Å, 2 Ti at 2.03 Å
O ×1 at 0.3967 0.8739 0.8890; neighbours 2 Ti at 1.82–1.99 Å, 2 Li at 1.99–2.07 Å
O ×1 at 0.6129 0.3723 0.5996; neighbours 1 Fe at 1.83 Å, 1 Ti at 1.91 Å, 2 Li at 1.92–2.05 Å
O ×1 at 0.6205 0.8839 0.1173; neighbours 1 Fe at 1.87 Å, 3 Ti at 2.10–2.14 Å
O ×1 at 0.6200 0.6056 0.3719; neighbours 2 Fe at 1.87–1.93 Å, 1 Ti at 2.06 Å, 1 Li at 2.08 Å
O ×1 at 0.6358 0.1101 0.8949; neighbours 2 Ti at 1.84–1.96 Å, 2 Li at 1.95–2.16 Å
O ×1 at 0.6293 0.3624 0.1506; neighbours 1 Ti at 1.86 Å, 1 Fe at 1.87 Å, 2 Li at 1.97–2.03 Å
O ×1 at 0.6497 0.8728 0.6386; neighbours 1 Ti at 1.86 Å, 1 Fe at 1.87 Å, 2 Li at 1.96–2.09 Å
O ×1 at 0.6422 0.1412 0.3677; neighbours 2 Fe at 1.90–1.92 Å, 1 Li at 1.96 Å, 1 Ti at 2.08 Å
O ×1 at 0.6544 0.6394 0.8769; neighbours 1 Fe at 1.81 Å, 1 Ti at 1.97 Å, 2 Li at 1.99–2.10 Å
O ×1 at 0.8535 0.3511 0.3805; neighbours 2 Fe at 1.85 Å, 2 Li at 2.01–2.08 Å
O ×1 at 0.8703 0.8568 0.8568; neighbours 2 Fe at 1.91 Å, 1 Li at 1.99 Å, 1 Ti at 2.09 Å
O ×1 at 0.8620 0.1211 0.1555; neighbours 1 Fe at 1.80 Å, 2 Li at 1.97–2.13 Å, 1 Ti at 1.99 Å
O ×1 at 0.8783 0.6472 0.6467; neighbours 2 Fe at 1.85–1.86 Å, 2 Li at 1.99–2.04 Å
O ×1 at 0.8664 0.8874 0.3923; neighbours 3 Fe at 1.90–1.98 Å, 1 Li at 2.05 Å
O ×1 at 0.8837 0.4079 0.8687; neighbours 1 Fe at 1.78 Å, 2 Li at 1.99–2.17 Å, 1 Ti at 2.02 Å
O ×1 at 0.8790 0.1056 0.6037; neighbours 2 Fe at 1.91–1.92 Å, 1 Li at 1.95 Å, 1 Ti at 2.08 Å
O ×1 at 0.8860 0.6332 0.1108; neighbours 2 Fe at 1.87–1.99 Å, 1 Ti at 2.01 Å, 1 Li at 2.10 Å
Volume 556.2 Å³ per formula unit, formation energy -2.480 eV/atom

### Li2Fe3TiO8
Space group P1 (No. 1), 56 atoms in the conventional cell
Cell: a = 8.209 Å, b = 8.272 Å, c = 8.425 Å, α = 90.12 °, β = 90.16 °, γ = 90.04 °
Li ×1 at 0.0020 0.0001 0.9994; neighbours 4 O at 1.93–1.99 Å
Li ×1 at 0.7457 0.2507 0.7469; neighbours 4 O at 1.92–1.99 Å
Li ×1 at 0.2466 0.2497 0.2525; neighbours 4 O at 1.93–2.00 Å
Li ×1 at 0.5029 0.4986 0.9985; neighbours 4 O at 1.96–1.99 Å
Li ×1 at 0.9973 0.5009 0.5019; neighbours 4 O at 1.92–1.98 Å
Li ×1 at 0.2538 0.7509 0.7532; neighbours 4 O at 1.93–1.99 Å
Li ×1 at 0.7536 0.7490 0.2497; neighbours 4 O at 1.97–1.99 Å
Li ×1 at 0.4975 0.9991 0.4989; neighbours 4 O at 1.93–1.98 Å
Ti ×1 at 0.6192 0.1204 0.1355; neighbours 6 O at 1.89–2.07 Å
Ti ×1 at 0.1178 0.3769 0.8650; neighbours 6 O at 1.88–2.07 Å
Ti ×1 at 0.3745 0.6200 0.3696; neighbours 6 O at 1.88–2.04 Å
Ti ×1 at 0.8815 0.8785 0.6332; neighbours 6 O at 1.89–2.07 Å
Fe ×1 at 0.3756 0.1294 0.8756; neighbours 6 O at 1.87–2.08 Å
Fe ×1 at 0.1364 0.1194 0.6219; neighbours 6 O at 1.94–2.08 Å
Fe ×1 at 0.8809 0.1279 0.3767; neighbours 6 O at 1.95–2.07 Å
Fe ×1 at 0.3816 0.3734 0.6262; neighbours 6 O at 1.95–2.06 Å
Fe ×1 at 0.6362 0.3801 0.3808; neighbours 6 O at 1.94–2.07 Å
Fe ×1 at 0.8749 0.3712 0.1256; neighbours 6 O at 1.87–2.10 Å
Fe ×1 at 0.6231 0.6307 0.6229; neighbours 6 O at 1.87–1.92 Å
Fe ×1 at 0.8663 0.6193 0.8736; neighbours 6 O at 1.99–2.06 Å
Fe ×1 at 0.1200 0.6257 0.1221; neighbours 6 O at 1.95–2.08 Å
Fe ×1 at 0.6198 0.8762 0.8725; neighbours 6 O at 1.98–2.04 Å
Fe ×1 at 0.3662 0.8788 0.1227; neighbours 6 O at 1.95–2.07 Å
Fe ×1 at 0.1242 0.8720 0.3734; neighbours 6 O at 1.86–2.09 Å
O ×1 at 0.6029 0.1216 0.8901; neighbours 2 Fe at 1.87–2.04 Å, 1 Li at 1.99 Å, 1 Ti at 2.07 Å
O ×1 at 0.3898 0.1205 0.1224; neighbours 1 Ti at 1.89 Å, 1 Li at 1.93 Å, 2 Fe at 2.01–2.08 Å
O ×1 at 0.1206 0.1014 0.3873; neighbours 3 Fe at 1.90–1.99 Å, 1 Li at 1.97 Å
O ×1 at 0.1477 0.1360 0.8660; neighbours 2 Fe at 1.87–2.06 Å, 1 Li at 1.99 Å, 1 Ti at 2.01 Å
O ×1 at 0.8833 0.1067 0.6149; neighbours 1 Ti at 1.89 Å, 1 Li at 1.98 Å, 2 Fe at 2.01–2.08 Å
O ×1 at 0.3718 0.1381 0.6352; neighbours 1 Li at 1.93 Å, 3 Fe at 1.94–2.03 Å
O ×1 at 0.6353 0.1344 0.3594; neighbours 1 Ti at 1.89 Å, 1 Li at 1.98 Å, 2 Fe at 2.02–2.04 Å
O ×1 at 0.8633 0.1425 0.1323; neighbours 2 Fe at 1.90–2.07 Å, 1 Li at 1.99 Å, 1 Ti at 2.01 Å
O ×1 at 0.3630 0.3580 0.8691; neighbours 2 Fe at 1.89–2.06 Å, 1 Li at 1.96 Å, 1 Ti at 2.02 Å
O ×1 at 0.1351 0.3652 0.6413; neighbours 1 Ti at 1.89 Å, 1 Li at 1.98 Å, 2 Fe at 2.03 Å
O ×1 at 0.8712 0.3630 0.3660; neighbours 1 Li at 1.92 Å, 3 Fe at 1.94–2.03 Å
O ×1 at 0.3851 0.3933 0.3857; neighbours 1 Ti at 1.88 Å, 1 Li at 1.99 Å, 2 Fe at 2.03–2.06 Å
O ×1 at 0.6475 0.3647 0.1358; neighbours 2 Fe at 1.87–2.07 Å, 1 Li at 1.99 Å, 1 Ti at 2.03 Å
O ×1 at 0.6201 0.4010 0.6144; neighbours 3 Fe at 1.90–1.98 Å, 1 Li at 1.96 Å
O ×1 at 0.8888 0.3785 0.8773; neighbours 1 Ti at 1.88 Å, 1 Li at 1.92 Å, 2 Fe at 2.00–2.10 Å
O ×1 at 0.1020 0.3797 0.1104; neighbours 2 Fe at 1.87–2.04 Å, 1 Li at 2.00 Å, 1 Ti at 2.07 Å
O ×1 at 0.3962 0.6213 0.6112; neighbours 2 Fe at 1.87–2.06 Å, 1 Li at 1.99 Å, 1 Ti at 2.04 Å
O ×1 at 0.6131 0.6247 0.3950; neighbours 2 Fe at 1.92–2.04 Å, 1 Ti at 1.97 Å, 1 Li at 1.97 Å
O ×1 at 0.8774 0.6003 0.1100; neighbours 3 Fe at 1.90–2.00 Å, 1 Li at 1.98 Å
O ×1 at 0.8513 0.6371 0.6322; neighbours 2 Fe at 1.88–2.04 Å, 1 Li at 1.98 Å, 1 Ti at 2.01 Å
O ×1 at 0.1168 0.6067 0.8847; neighbours 1 Ti at 1.91 Å, 1 Li at 1.98 Å, 2 Fe at 2.01–2.06 Å
O ×1 at 0.6260 0.6361 0.8487; neighbours 3 Fe at 1.90–2.00 Å, 1 Li at 1.98 Å
O ×1 at 0.3691 0.6340 0.1442; neighbours 1 Ti at 1.90 Å, 1 Li at 1.99 Å, 2 Fe at 2.03–2.05 Å
O ×1 at 0.1373 0.6395 0.3678; neighbours 2 Fe at 1.93–2.08 Å, 1 Ti at 1.95 Å, 1 Li at 1.98 Å
O ×1 at 0.6363 0.8590 0.6312; neighbours 2 Fe at 1.89–2.04 Å, 1 Li at 1.97 Å, 1 Ti at 2.02 Å
O ×1 at 0.8645 0.8641 0.8584; neighbours 1 Ti at 1.91 Å, 1 Li at 1.98 Å, 2 Fe at 2.02 Å
O ×1 at 0.1295 0.8604 0.1347; neighbours 1 Li at 1.93 Å, 3 Fe at 1.95–2.01 Å
O ×1 at 0.6176 0.8916 0.1131; neighbours 1 Ti at 1.90 Å, 1 Li at 1.99 Å, 2 Fe at 2.03–2.07 Å
O ×1 at 0.3511 0.8641 0.3665; neighbours 2 Fe at 1.86–2.06 Å, 1 Li at 1.98 Å, 1 Ti at 2.03 Å
O ×1 at 0.3798 0.9000 0.8875; neighbours 3 Fe at 1.90–1.99 Å, 1 Li at 1.96 Å
O ×1 at 0.1109 0.8781 0.6207; neighbours 1 Ti at 1.89 Å, 1 Li at 1.93 Å, 2 Fe at 2.01–2.09 Å
O ×1 at 0.8982 0.8794 0.3884; neighbours 2 Fe at 1.86–2.06 Å, 1 Li at 1.98 Å, 1 Ti at 2.07 Å
Volume 143.0 Å³ per formula unit, formation energy -2.090 eV/atom

### Li2FeTiO4
Space group Cm (No. 8), 32 atoms in the conventional cell
Cell: a = 17.573 Å, b = 4.060 Å, c = 4.015 Å, β = 103.08 °
Li ×2 at 0.6246 0.5000 0.6230; neighbours 6 O at 1.99–2.10 Å
Li ×2 at 0.8724 0.5000 0.8743; neighbours 6 O at 2.01–2.19 Å
Li ×2 at 0.5142 0.0000 0.5153; neighbours 5 O at 1.91–2.04 Å
Li ×2 at 0.7394 0.0000 0.7336; neighbours 5 O at 1.94–2.04 Å
Ti ×2 at 0.7469 0.5000 0.2152; neighbours 6 O at 1.83–2.19 Å
Ti ×2 at 0.9983 0.0000 0.9991; neighbours 6 O at 1.88–2.19 Å
Fe ×2 at 0.6251 0.0000 0.1251; neighbours 6 O at 2.01–2.14 Å
Fe ×2 at 0.8798 0.0000 0.3849; neighbours 6 O at 2.01–2.22 Å
O ×2 at 0.6261 0.5000 0.1278; neighbours 2 Li at 1.99–2.02 Å, 2 Fe at 2.03 Å, 2 Ti at 2.07–2.19 Å
O ×2 at 0.8586 0.5000 0.3646; neighbours 1 Ti at 1.92 Å, 2 Li at 2.01–2.04 Å, 2 Fe at 2.06 Å
O ×2 at 0.7472 0.5000 0.7607; neighbours 2 Ti at 1.83–2.19 Å, 4 Li at 2.04–2.14 Å
O ×2 at 0.7500 0.0000 0.2505; neighbours 2 Li at 1.99–2.04 Å, 2 Ti at 2.03 Å, 2 Fe at 2.14–2.22 Å
O ×2 at 0.6259 0.0000 0.6261; neighbours 4 Li at 1.91–2.03 Å, 2 Fe at 2.01 Å
O ×2 at 0.8884 0.0000 0.8931; neighbours 1 Ti at 1.88 Å, 2 Fe at 2.01 Å, 2 Li at 2.05 Å
O ×2 at 0.5002 0.0000 0.0016; neighbours 3 Li at 2.02–2.19 Å, 2 Ti at 2.03 Å, 1 Fe at 2.14 Å
O ×2 at 0.5031 0.5000 0.5052; neighbours 2 Ti at 2.00 Å, 3 Li at 2.04–2.08 Å, 1 Fe at 2.11 Å
Volume 69.8 Å³ per formula unit, formation energy -2.449 eV/atom

### Li5Fe3Ti2O10
Space group P1 (No. 1), 20 atoms in the conventional cell
Cell: a = 5.100 Å, b = 5.113 Å, c = 7.764 Å, α = 70.97 °, β = 71.27 °, γ = 80.36 °
Li ×1 at 0.4939 0.7723 0.4026; neighbours 6 O at 2.07–2.28 Å
Li ×1 at 0.5143 0.6058 0.7901; neighbours 6 O at 2.04–2.32 Å
Li ×1 at 0.0001 0.5090 0.4976; neighbours 6 O at 2.06–2.21 Å
Li ×1 at 0.5028 0.2207 0.6011; neighbours 6 O at 2.00–2.26 Å
Li ×1 at 0.4778 0.3971 0.2165; neighbours 6 O at 2.05–2.34 Å
Ti ×1 at 0.0204 0.9021 0.6884; neighbours 6 O at 1.88–2.06 Å, 1 Ti at 2.88 Å
Ti ×1 at 0.9712 0.1174 0.3074; neighbours 6 O at 1.85–2.13 Å, 1 Ti at 2.88 Å
Fe ×1 at 0.4972 0.9938 0.0045; neighbours 6 O at 2.01–2.18 Å
Fe ×1 at 0.9966 0.6940 0.1083; neighbours 6 O at 2.01–2.21 Å
Fe ×1 at 0.0020 0.3053 0.8961; neighbours 6 O at 2.00–2.09 Å
O ×1 at 0.2374 0.9665 0.8375; neighbours 1 Ti at 1.97 Å, 3 Fe at 2.03–2.21 Å, 2 Li at 2.08–2.18 Å
O ×1 at 0.7796 0.8668 0.5455; neighbours 2 Ti at 1.93–1.96 Å, 4 Li at 2.06–2.28 Å
O ×1 at 0.7739 0.6563 0.9346; neighbours 3 Fe at 2.02–2.14 Å, 1 Ti at 2.06 Å, 2 Li at 2.08–2.34 Å
O ×1 at 0.2367 0.7714 0.2440; neighbours 2 Fe at 2.01 Å, 3 Li at 2.07–2.13 Å, 1 Ti at 2.13 Å
O ×1 at 0.2348 0.5678 0.6637; neighbours 1 Ti at 1.90 Å, 1 Fe at 2.01 Å, 4 Li at 2.04–2.14 Å
O ×1 at 0.7493 0.4282 0.3527; neighbours 1 Ti at 1.85 Å, 4 Li at 2.00–2.12 Å, 1 Fe at 2.10 Å
O ×1 at 0.7625 0.2232 0.7632; neighbours 2 Fe at 2.00–2.05 Å, 1 Ti at 2.04 Å, 3 Li at 2.10–2.21 Å
O ×1 at 0.2293 0.3318 0.0646; neighbours 1 Ti at 2.01 Å, 3 Fe at 2.05–2.10 Å, 2 Li at 2.11–2.32 Å
O ×1 at 0.2186 0.1371 0.4559; neighbours 2 Ti at 1.88–2.00 Å, 4 Li at 2.09–2.26 Å
O ×1 at 0.7617 0.0632 0.1541; neighbours 1 Ti at 1.94 Å, 3 Fe at 2.09–2.17 Å, 2 Li at 2.12–2.22 Å
Volume 180.8 Å³ per formula unit, formation energy -2.394 eV/atom

### Li5FeTi6O16
Space group P2_1 (No. 4), 56 atoms in the conventional cell
Cell: a = 8.304 Å, b = 8.307 Å, c = 8.306 Å, β = 90.02 °
Li ×2 at 0.0048 0.4949 0.7477; neighbours 4 O at 1.98–2.00 Å
Li ×2 at 0.6242 0.6247 0.6238; neighbours 6 O at 2.07–2.13 Å
Li ×2 at 0.7553 0.2486 0.5038; neighbours 4 O at 1.95–1.98 Å
Li ×2 at 0.8739 0.3761 0.1238; neighbours 6 O at 2.08–2.13 Å
Li ×2 at 0.7494 0.7533 0.0021; neighbours 4 O at 1.95–1.98 Å
Ti ×2 at 0.8819 0.8634 0.6380; neighbours 6 O at 1.85–2.08 Å
Ti ×2 at 0.1222 0.1175 0.6189; neighbours 6 O at 1.88–2.01 Å
Ti ×2 at 0.3794 0.3789 0.6229; neighbours 6 O at 1.89–2.04 Å, 1 Ti at 2.87 Å
Ti ×2 at 0.6287 0.1273 0.1366; neighbours 6 O at 1.85–2.09 Å, 1 Ti at 2.87 Å
Ti ×2 at 0.3624 0.8900 0.1343; neighbours 6 O at 1.83–2.12 Å
Ti ×2 at 0.1083 0.6254 0.1159; neighbours 6 O at 1.82–2.16 Å
Fe ×2 at 0.4983 0.5025 0.2463; neighbours 4 O at 1.89 Å
O ×2 at 0.3740 0.6100 0.6415; neighbours 2 Ti at 1.85–1.93 Å, 2 Li at 1.98–2.09 Å
O ×2 at 0.6062 0.3729 0.6389; neighbours 2 Ti at 1.89–1.91 Å, 2 Li at 1.96–2.10 Å
O ×2 at 0.8913 0.1114 0.6382; neighbours 3 Ti at 1.92–2.06 Å, 1 Li at 1.95 Å
O ×2 at 0.1091 0.8912 0.6246; neighbours 2 Ti at 1.88–1.90 Å, 2 Li at 1.95–2.10 Å
O ×2 at 0.3633 0.1343 0.6307; neighbours 1 Fe at 1.89 Å, 2 Ti at 2.01–2.04 Å, 1 Li at 2.12 Å
O ×2 at 0.1443 0.3579 0.6074; neighbours 3 Ti at 1.96–2.05 Å, 1 Li at 2.00 Å
O ×2 at 0.8729 0.6404 0.6111; neighbours 2 Ti at 1.87–1.92 Å, 2 Li at 1.99–2.07 Å
O ×2 at 0.6328 0.8808 0.6133; neighbours 1 Fe at 1.89 Å, 2 Ti at 1.96–2.08 Å, 1 Li at 2.13 Å
O ×2 at 0.1278 0.3919 0.1418; neighbours 2 Ti at 1.85–1.96 Å, 2 Li at 1.95–2.12 Å
O ×2 at 0.8911 0.6263 0.1410; neighbours 2 Ti at 1.82–2.00 Å, 2 Li at 1.96–2.09 Å
O ×2 at 0.6129 0.8910 0.1415; neighbours 3 Ti at 1.96–2.08 Å, 1 Li at 1.98 Å
O ×2 at 0.3903 0.1078 0.1243; neighbours 2 Ti at 1.83–1.99 Å, 2 Li at 1.98–2.10 Å
O ×2 at 0.1437 0.8580 0.1253; neighbours 2 Ti at 1.84–1.96 Å, 2 Li at 1.98–2.08 Å
O ×2 at 0.3686 0.6353 0.1152; neighbours 1 Fe at 1.89 Å, 3 Ti at 2.09–2.16 Å
O ×2 at 0.6175 0.3620 0.1128; neighbours 1 Fe at 1.89 Å, 2 Ti at 1.96–2.07 Å, 1 Li at 2.13 Å
O ×2 at 0.8557 0.1263 0.1073; neighbours 2 Ti at 1.88–1.90 Å, 2 Li at 2.00–2.09 Å
Volume 286.5 Å³ per formula unit, formation energy -2.933 eV/atom

### Li4Fe5Ti4O18
Space group P1 (No. 1), 62 atoms in the conventional cell
Cell: a = 2.911 Å, b = 9.142 Å, c = 24.138 Å, α = 89.74 °, β = 89.96 °, γ = 89.98 °
Li: neighbours 3 to 6 O at 1.87–2.43 Å
Ti: neighbours 6 O at 1.85–2.19 Å
Fe: neighbours 5 to 6 O at 1.80–2.22 Å
O: neighbours 0 to 4 Fe at 1.80–2.22 Å, 0 to 3 Ti at 1.85–2.19 Å, 0 to 2 Li at 1.87–2.43 Å
Volume 321.2 Å³ per formula unit, formation energy -2.353 eV/atom

### Li2FeTiO4
Space group P1 (No. 1), 16 atoms in the conventional cell
Cell: a = 5.181 Å, b = 5.183 Å, c = 5.733 Å, α = 89.78 °, β = 89.89 °, γ = 67.28 °
Li ×1 at 0.9984 0.5035 0.2522; neighbours 6 O at 2.03–2.14 Å
Li ×1 at 0.4965 0.0017 0.7481; neighbours 6 O at 2.03–2.15 Å
Li ×1 at 0.0061 0.9844 0.9996; neighbours 6 O at 1.99–2.44 Å
Li ×1 at 0.4942 0.4962 0.5002; neighbours 6 O at 2.02–2.43 Å
Ti ×1 at 0.5219 0.4798 0.9996; neighbours 6 O at 1.92–2.16 Å, 2 Fe at 2.82 Å
Ti ×1 at 0.0206 0.9808 0.4996; neighbours 6 O at 1.91–2.14 Å
Fe ×1 at 0.5032 0.0134 0.2474; neighbours 6 O at 1.98–2.24 Å, 1 Ti at 2.83 Å
Fe ×1 at 0.9865 0.4967 0.7524; neighbours 6 O at 1.98–2.25 Å, 1 Ti at 2.82 Å
O ×1 at 0.2292 0.2230 0.4933; neighbours 1 Ti at 1.95 Å, 2 Fe at 2.00–2.10 Å, 3 Li at 2.03–2.32 Å
O ×1 at 0.7105 0.7394 0.0067; neighbours 1 Ti at 1.94 Å, 2 Fe at 1.98–2.09 Å, 3 Li at 2.03–2.34 Å
O ×1 at 0.2628 0.2930 0.9934; neighbours 1 Ti at 1.93 Å, 2 Fe at 1.98–2.09 Å, 3 Li at 2.03–2.44 Å
O ×1 at 0.7799 0.7734 0.5070; neighbours 1 Ti at 1.94 Å, 2 Fe at 2.00–2.11 Å, 3 Li at 2.03–2.43 Å
O ×1 at 0.2452 0.7535 0.2553; neighbours 2 Ti at 1.91–2.16 Å, 3 Li at 1.99–2.14 Å, 1 Fe at 2.24 Å
O ×1 at 0.7456 0.2498 0.7533; neighbours 2 Ti at 1.92–2.14 Å, 3 Li at 2.03–2.15 Å, 1 Fe at 2.10 Å
O ×1 at 0.2484 0.7560 0.7450; neighbours 2 Ti at 1.91–2.15 Å, 3 Li at 1.99–2.13 Å, 1 Fe at 2.25 Å
O ×1 at 0.7511 0.2554 0.2469; neighbours 2 Ti at 1.92–2.13 Å, 3 Li at 2.04–2.14 Å, 1 Fe at 2.11 Å
Volume 71.0 Å³ per formula unit, formation energy -2.482 eV/atom

### Li5FeTi6O16
Space group P1 (No. 1), 28 atoms in the conventional cell
Cell: a = 5.846 Å, b = 5.908 Å, c = 8.312 Å, α = 89.83 °, β = 89.25 °, γ = 89.91 °
Li ×1 at 0.4952 0.4977 0.9992; neighbours 6 O at 2.05–2.10 Å
Li ×1 at 0.2381 0.0018 0.8837; neighbours 4 O at 1.95–2.03 Å
Li ×1 at 0.0082 0.9970 0.5011; neighbours 6 O at 2.03–2.11 Å
Li ×1 at 0.7411 0.5035 0.3780; neighbours 4 O at 1.95–1.97 Å
Li ×1 at 0.7628 0.9986 0.1191; neighbours 4 O at 1.97–2.03 Å
Ti ×1 at 0.9976 0.5212 0.0085; neighbours 6 O at 1.85–2.12 Å, 1 Ti at 2.88 Å
Ti ×1 at 0.7553 0.2404 0.7646; neighbours 6 O at 1.80–2.07 Å, 1 Ti at 2.85 Å
Ti ×1 at 0.7469 0.7583 0.7455; neighbours 6 O at 1.89–2.08 Å, 1 Ti at 2.85 Å
Ti ×1 at 0.5257 0.0176 0.4937; neighbours 6 O at 1.78–2.18 Å
Ti ×1 at 0.2702 0.7339 0.2519; neighbours 6 O at 1.79–2.09 Å, 1 Ti at 2.88 Å
Ti ×1 at 0.2309 0.2316 0.2362; neighbours 6 O at 1.80–2.12 Å
Fe ×1 at 0.2627 0.4980 0.6161; neighbours 4 O at 1.87–1.96 Å
O ×1 at 0.7608 0.2724 0.9793; neighbours 2 Ti at 1.80–2.04 Å, 2 Li at 1.99–2.05 Å
O ×1 at 0.7589 0.7259 0.9771; neighbours 2 Ti at 1.87–1.94 Å, 2 Li at 2.00–2.06 Å
O ×1 at 0.9879 0.5004 0.7536; neighbours 1 Fe at 1.96 Å, 3 Ti at 2.05–2.12 Å
O ×1 at 0.5232 0.4982 0.7473; neighbours 1 Fe at 1.88 Å, 2 Ti at 2.02–2.04 Å, 1 Li at 2.10 Å
O ×1 at 0.5219 0.0018 0.7401; neighbours 3 Ti at 1.95–2.05 Å, 1 Li at 2.03 Å
O ×1 at 0.9629 0.9975 0.7479; neighbours 2 Ti at 1.88 Å, 2 Li at 1.98–2.06 Å
O ×1 at 0.7373 0.2322 0.5157; neighbours 2 Ti at 1.78–2.07 Å, 2 Li at 1.97–2.11 Å
O ×1 at 0.7329 0.7719 0.5182; neighbours 2 Ti at 1.89 Å, 2 Li at 1.97–2.09 Å
O ×1 at 0.2606 0.7596 0.4897; neighbours 1 Fe at 1.87 Å, 2 Ti at 1.98–2.18 Å, 1 Li at 2.04 Å
O ×1 at 0.2628 0.2365 0.4900; neighbours 1 Fe at 1.87 Å, 2 Ti at 2.01–2.12 Å, 1 Li at 2.06 Å
O ×1 at 0.0340 0.0002 0.2570; neighbours 2 Ti at 1.80–2.09 Å, 2 Li at 1.97–2.03 Å
O ×1 at 0.4790 0.9990 0.2615; neighbours 3 Ti at 1.96–2.01 Å, 1 Li at 2.03 Å
O ×1 at 0.0177 0.5008 0.2399; neighbours 3 Ti at 1.93–2.02 Å, 1 Li at 1.97 Å
O ×1 at 0.4655 0.5010 0.2487; neighbours 2 Ti at 1.79–2.11 Å, 2 Li at 1.95–2.08 Å
O ×1 at 0.2317 0.7312 0.0194; neighbours 2 Ti at 1.85–1.95 Å, 2 Li at 1.95–2.07 Å
O ×1 at 0.2280 0.2717 0.0172; neighbours 2 Ti at 1.84–2.00 Å, 2 Li at 1.95–2.06 Å
Volume 287.1 Å³ per formula unit, formation energy -2.899 eV/atom